Crystal structures (calculated, from a machine-learned potential, ±0.05 eV/atom)

### MnFe2Ga
Space group P2/m (No. 10), 4 atoms in the conventional cell
Cell: a = 2.562 Å, b = 4.082 Å, c = 4.869 Å, β = 100.91 °
Mn ×1 at 0.5000 0.0000 0.0000; neighbours 8 Fe at 2.51–2.88 Å, 4 Ga at 2.53–2.96 Å, 2 Mn at 2.56 Å
Ga ×1 at 0.0000 0.0000 0.5000; neighbours 4 Mn at 2.53–2.96 Å, 8 Fe at 2.53–2.93 Å, 2 Ga at 2.56 Å
Fe ×2 at 0.7597 0.5000 0.7568; neighbours 6 Fe at 2.45–2.99 Å, 4 Mn at 2.51–2.88 Å, 4 Ga at 2.53–2.93 Å
Volume 50.0 Å³ per formula unit, formation energy -0.014 eV/atom

---

### Ga2FeN3
Space group Cmc2_1 (No. 36), 24 atoms in the conventional cell
Cell: a = 9.622 Å, b = 5.545 Å, c = 5.167 Å
Ga ×8 at 0.1674 0.6652 0.9929; neighbours 4 N at 1.94 Å
Fe ×4 at 0.0000 0.1645 0.9914; neighbours 4 N at 1.96–1.98 Å
N ×8 at 0.1684 0.6658 0.3701; neighbours 3 Ga at 1.94 Å, 1 Fe at 1.98 Å
N ×4 at 0.0000 0.1707 0.3706; neighbours 2 Ga at 1.96 Å, 2 Fe at 1.96 Å
Volume 68.9 Å³ per formula unit, formation energy -0.360 eV/atom

---

### GaFe2N3
Space group Cmc2_1 (No. 36), 24 atoms in the conventional cell
Cell: a = 9.636 Å, b = 5.561 Å, c = 5.164 Å
Ga ×4 at 0.0000 0.6650 0.9912; neighbours 4 N at 1.94 Å
Fe ×8 at 0.6671 0.6657 0.9882; neighbours 4 N at 1.96 Å
N ×8 at 0.6655 0.6685 0.3679; neighbours 1 Ga at 1.95 Å, 3 Fe at 1.96 Å
N ×4 at 0.0000 0.6648 0.3685; neighbours 2 Ga at 1.94 Å, 2 Fe at 1.97 Å
Volume 69.2 Å³ per formula unit, formation energy -0.088 eV/atom

---

### GaFeN2
Space group I-42d (No. 122), 16 atoms in the conventional cell
Cell: a = 4.518 Å, c = 8.999 Å
Ga ×4 at 0.0000 0.5000 0.7500; neighbours 4 N at 1.95 Å
Fe ×4 at 0.5000 0.0000 0.7500; neighbours 4 N at 1.96 Å
N ×8 at 0.2481 0.7500 0.6250; neighbours 2 Ga at 1.95 Å, 2 Fe at 1.96 Å
Volume 45.9 Å³ per formula unit, formation energy -0.212 eV/atom
Same arrangement of atoms: ZnSnSb2, ZnSnAs2, LiReN2, AgInS2

---

### GaFe19N5
Space group P4/m (No. 83), 25 atoms in the conventional cell
Cell: a = 8.488 Å, c = 3.797 Å
Ga ×1 at 0.0000 0.0000 0.0000; neighbours 12 Fe at 2.66 Å
Fe ×1 at 0.5000 0.5000 0.0000; neighbours 2 N at 1.90 Å, 12 Fe at 2.67–2.69 Å
Fe ×4 at 0.7025 0.9001 0.0000; neighbours 2 N at 1.90 Å, 1 Ga at 2.66 Å, 11 Fe at 2.67–2.71 Å
Fe ×4 at 0.3955 0.3019 0.5000; neighbours 2 N at 1.89 Å, 11 Fe at 2.66–2.69 Å
Fe ×4 at 0.8013 0.0988 0.5000; neighbours 2 N at 1.90 Å, 10 Fe at 2.66–2.72 Å, 2 Ga at 2.67 Å
Fe ×2 at 0.0000 0.5000 0.5000; neighbours 2 N at 1.90 Å, 10 Fe at 2.68–2.70 Å
Fe ×4 at 0.2005 0.4043 0.0000; neighbours 12 Fe at 2.66–2.72 Å
N ×1 at 0.5000 0.5000 0.5000; neighbours 6 Fe at 1.90 Å
N ×4 at 0.7000 0.8996 0.5000; neighbours 6 Fe at 1.89 Å
Volume 273.5 Å³ per formula unit, formation energy -0.041 eV/atom

---

### GaFeN2
Space group Pbca (No. 61), 64 atoms in the conventional cell
Cell: a = 5.268 Å, b = 10.761 Å, c = 13.327 Å
Ga ×8 at 0.1390 0.0399 0.1850; neighbours 4 N at 1.92–1.95 Å
Ga ×8 at 0.3102 0.2914 0.0619; neighbours 4 N at 1.91–1.98 Å
Fe ×8 at 0.1736 0.9572 0.4396; neighbours 4 N at 1.92–2.02 Å, 2 Fe at 2.55–2.60 Å
Fe ×8 at 0.3030 0.2891 0.3049; neighbours 4 N at 1.95–2.08 Å, 1 Fe at 2.55 Å
N ×8 at 0.2059 0.4766 0.3048; neighbours 2 Fe at 1.92–2.08 Å, 2 Ga at 1.92–1.95 Å
N ×8 at 0.1778 0.2844 0.4429; neighbours 2 Ga at 1.91–1.94 Å, 2 Fe at 1.95–2.02 Å
N ×8 at 0.2048 0.4635 0.0679; neighbours 2 Fe at 1.92–2.00 Å, 2 Ga at 1.93 Å
N ×8 at 0.1517 0.2207 0.1836; neighbours 2 Fe at 1.95–1.98 Å, 2 Ga at 1.95–1.98 Å
Volume 47.2 Å³ per formula unit, formation energy -0.082 eV/atom

---

### NbFe2Ga
Space group Fm-3m (No. 225), 16 atoms in the conventional cell
Cell: a = 5.905 Å
Nb ×4 at 0.0000 0.0000 0.0000; neighbours 8 Fe at 2.56 Å, 6 Ga at 2.95 Å
Ga ×4 at 0.5000 0.5000 0.5000; neighbours 8 Fe at 2.56 Å, 6 Nb at 2.95 Å
Fe ×8 at 0.7500 0.7500 0.2500; neighbours 4 Nb at 2.56 Å, 4 Ga at 2.56 Å, 6 Fe at 2.95 Å
Volume 51.5 Å³ per formula unit, formation energy -0.285 eV/atom
Same arrangement of atoms: Sc2AuCd, Hf2OsCu, ScCo2Sn, LiAu2Al

---

### NdFe5Ga7
Space group Imm2 (No. 44), 26 atoms in the conventional cell
Cell: a = 5.053 Å, b = 8.712 Å, c = 8.679 Å
Nd ×2 at 0.0000 0.0000 0.9976; neighbours 10 Ga at 2.91–3.24 Å, 10 Fe at 3.26–3.34 Å
Ga ×2 at 0.0000 0.0000 0.3431; neighbours 4 Fe at 2.65 Å, 5 Ga at 2.71–2.86 Å, 1 Nd at 3.00 Å
Ga ×2 at 0.0000 0.0000 0.6619; neighbours 6 Fe at 2.63–2.67 Å, 3 Ga at 2.77–2.94 Å, 1 Nd at 2.91 Å
Ga ×4 at 0.5000 0.8422 0.5086; neighbours 5 Fe at 2.58–2.69 Å, 4 Ga at 2.75–2.79 Å, 1 Nd at 2.98 Å
Ga ×4 at 0.0000 0.2922 0.4935; neighbours 5 Fe at 2.49–2.72 Å, 5 Ga at 2.74–2.94 Å, 2 Nd at 3.11 Å
Ga ×2 at 0.5000 0.0000 0.2307; neighbours 4 Fe at 2.51 Å, 6 Ga at 2.71–2.78 Å, 2 Nd at 3.24 Å
Fe ×8 at 0.2528 0.2497 0.2506; neighbours 7 Ga at 2.49–2.69 Å, 3 Fe at 2.50–2.55 Å, 2 Nd at 3.30–3.34 Å
Fe ×2 at 0.5000 0.0000 0.7602; neighbours 4 Fe at 2.53 Å, 6 Ga at 2.58–2.72 Å, 2 Nd at 3.26 Å
Volume 191.0 Å³ per formula unit, formation energy -0.311 eV/atom